## Relaxed crystal structures (computed, ±0.7 kcal/mol per atom)

Na6Zr2Si5Ge2SO24
Space group P1 (No. 1), 120 atoms in the conventional cell
Cell: a = 8.747 Å, b = 8.752 Å, c = 22.219 Å, α = 91.25 °, β = 90.18 °, γ = 119.85 °
Na: neighbours 4 to 9 O at 2.20–2.97 Å
Zr: neighbours 6 O at 1.95–2.30 Å
Si: neighbours 4 O at 1.60–1.65 Å
Ge: neighbours 5 to 6 O at 1.76–2.14 Å
S: neighbours 4 O at 1.45–1.49 Å
O: neighbours 0 to 1 Si at 1.60–1.65 Å, 0 to 1 Ge at 1.76–2.14 Å, 0 to 3 Na at 2.20–2.97 Å, 0 to 1 Zr at 1.95–2.30 Å, 0 to 1 S at 1.45–1.49 Å
Volume 491.6 Å³ per formula unit, formation energy -2483 kcal/mol

NaGeSbO5
Space group Pna2_1 (No. 33), 64 atoms in the conventional cell
Cell: a = 12.940 Å, b = 6.383 Å, c = 10.683 Å
Na ×4 at 0.8435 0.2993 0.7307
Na ×4 at 0.4002 0.7744 0.4098
Ge ×4 at 0.0192 0.1867 0.2440
Ge ×4 at 0.6880 0.0399 0.5111
Sb ×4 at 0.7257 0.7787 0.7740
Sb ×4 at 0.8853 0.0337 0.9995
O ×4 at 0.3054 0.4428 0.1529
O ×4 at 0.7579 0.9954 0.8997
O ×4 at 0.2468 0.9997 0.1518
O ×4 at 0.7087 0.5707 0.9070
O ×4 at 0.0798 0.6374 0.7824
O ×4 at 0.5965 0.2365 0.5277
O ×4 at 0.8829 0.3303 0.9553
O ×4 at 0.9710 0.0299 0.8434
O ×4 at 0.5143 0.4054 0.0900
O ×4 at 0.8680 0.6671 0.7570
Volume 110.3 Å³ per formula unit, formation energy -351 kcal/mol

Na4Si3Ge2O12
Space group R-3c (No. 167), 126 atoms in the conventional cell
Cell: a = 8.650 Å, c = 21.118 Å
Na ×18 at 0.6277 0.0000 0.2500
Na ×6 at 0.3333 0.6667 0.1667
Si ×18 at 0.2859 0.0000 0.2500
Ge ×12 at 0.3333 0.6667 0.0220
O ×36 at 0.5338 0.7051 0.9786
O ×36 at 0.3610 0.5104 0.0791
Volume 228.0 Å³ per formula unit, formation energy -1235 kcal/mol
Same arrangement of atoms: Na4Sn2Si3O12, Na4Ti2Si3O12

Na4SnSi3GeO12
Space group P3 (No. 143), 126 atoms in the conventional cell
Cell: a = 8.823 Å, c = 21.482 Å
Na ×3 at 0.9694 0.6663 0.2466
Na ×3 at 0.9602 0.2980 0.7553
Na ×3 at 0.6406 0.0093 0.5894
Na ×3 at 0.6261 0.6238 0.0806
Na ×3 at 0.2954 0.3328 0.9183
Na ×3 at 0.2945 0.9630 0.4128
Na ×1 at 0.3333 0.6667 0.5005
Na ×1 at 0.3333 0.6667 0.9992
Na ×1 at 0.0000 0.0000 0.8366
Na ×1 at 0.0000 0.0000 0.3269
Na ×1 at 0.6667 0.3333 0.1653
Na ×1 at 0.6667 0.3333 0.6717
Si ×3 at 0.6341 0.6672 0.2464
Si ×3 at 0.6185 0.9590 0.7575
Si ×3 at 0.2913 0.9989 0.5839
Si ×3 at 0.2863 0.2810 0.0796
Si ×3 at 0.9552 0.3340 0.9191
Si ×3 at 0.9540 0.6201 0.4130
Sn ×1 at 0.3333 0.6667 0.3501
Sn ×1 at 0.3333 0.6667 0.6504
Sn ×1 at 0.3333 0.6667 0.1430
Sn ×1 at 0.0000 0.0000 0.6913
Sn ×1 at 0.0000 0.0000 0.4750
Sn ×1 at 0.6667 0.3333 0.5212
Ge ×1 at 0.3333 0.6667 0.8597
Ge ×1 at 0.0000 0.0000 0.1832
Ge ×1 at 0.0000 0.0000 0.9765
Ge ×1 at 0.6667 0.3333 0.0217
Ge ×1 at 0.6667 0.3333 0.3097
Ge ×1 at 0.6667 0.3333 0.8174
O ×3 at 0.5518 0.7120 0.3062
O ×3 at 0.5262 0.8332 0.8168
O ×3 at 0.1145 0.6145 0.6953
O ×3 at 0.1139 0.4947 0.1868
O ×3 at 0.2123 0.0449 0.6444
O ×3 at 0.1966 0.1639 0.1409
O ×3 at 0.8082 0.9774 0.0183
O ×3 at 0.7938 0.8149 0.5204
O ×3 at 0.8653 0.3668 0.9797
O ×3 at 0.8714 0.5220 0.4776
O ×3 at 0.4775 0.3130 0.3529
O ×3 at 0.4697 0.1674 0.8590
O ×3 at 0.3659 0.5099 0.4118
O ×3 at 0.3584 0.8498 0.9157
O ×3 at 0.2899 0.8160 0.5886
O ×3 at 0.3030 0.4736 0.0817
O ×3 at 0.0302 0.8379 0.7529
O ×3 at 0.0192 0.1766 0.2394
O ×3 at 0.9771 0.1602 0.9208
O ×3 at 0.9776 0.8146 0.4118
O ×3 at 0.6957 0.1783 0.0779
O ×3 at 0.6727 0.5108 0.5835
O ×3 at 0.6543 0.4950 0.2534
O ×3 at 0.6455 0.1551 0.7617
Volume 241.4 Å³ per formula unit, formation energy -1236 kcal/mol

Na3TaSi3GeO12
Space group Cc (No. 9), 240 atoms in the conventional cell
Cell: a = 15.187 Å, b = 8.736 Å, c = 21.646 Å, β = 90.43 °
Na ×4 at 0.5124 0.4518 0.5040
Na ×4 at 0.6679 0.0044 0.1695
Na ×4 at 0.8358 0.5052 0.8375
Na ×4 at 0.8150 0.1846 0.7544
Na ×4 at 0.5014 0.1337 0.7516
Na ×4 at 0.8546 0.1797 0.4323
Na ×4 at 0.6654 0.6363 0.4186
Na ×4 at 0.5173 0.1973 0.0813
Na ×4 at 0.8335 0.1391 0.0840
Ta ×4 at 0.5012 0.4990 0.3554
Ta ×4 at 0.6671 0.9962 0.0221
Ta ×4 at 0.8317 0.4971 0.6897
Si ×4 at 0.8521 0.8630 0.7479
Si ×4 at 0.6412 0.3537 0.7511
Si ×4 at 0.5070 0.7881 0.7449
Si ×4 at 0.5196 0.8666 0.4136
Si ×4 at 0.8090 0.8471 0.4149
Si ×4 at 0.6710 0.2852 0.4138
Si ×4 at 0.6851 0.3739 0.0781
Si ×4 at 0.9737 0.3564 0.0848
Si ×4 at 0.8358 0.7927 0.0837
Ge ×4 at 0.9990 0.9987 0.6450
Ge ×4 at 0.6648 0.0002 0.3104
Ge ×4 at 0.8321 0.4980 0.9786
O ×4 at 0.8954 0.9430 0.6876
O ×4 at 0.5722 0.3930 0.6970
O ×4 at 0.5118 0.6915 0.6816
O ×4 at 0.6040 0.5877 0.3169
O ×4 at 0.9169 0.1158 0.3075
O ×4 at 0.9944 0.8303 0.3019
O ×4 at 0.5632 0.9280 0.3507
O ×4 at 0.7450 0.8765 0.3558
O ×4 at 0.6821 0.1703 0.3571
O ×4 at 0.7698 0.0704 0.9766
O ×4 at 0.5880 0.1133 0.9711
O ×4 at 0.6586 0.8139 0.9769
O ×4 at 0.7265 0.4394 0.0152
O ×4 at 0.9033 0.3804 0.0293
O ×4 at 0.8477 0.6798 0.0251
O ×4 at 0.9383 0.5626 0.6475
O ×4 at 0.7547 0.5971 0.6345
O ×4 at 0.8267 0.3027 0.6473
O ×4 at 0.9830 0.8251 0.5932
O ×4 at 0.5889 0.5555 0.5886
O ×4 at 0.9220 0.0969 0.5840
O ×4 at 0.5074 0.6794 0.4136
O ×4 at 0.9050 0.9277 0.4094
O ×4 at 0.5857 0.3971 0.4125
O ×4 at 0.6528 0.8309 0.2527
O ×4 at 0.7586 0.0553 0.2567
O ×4 at 0.5900 0.0998 0.2523
O ×4 at 0.6776 0.1864 0.0769
O ×4 at 0.5674 0.9425 0.0754
O ×4 at 0.7500 0.9046 0.0823
O ×4 at 0.8154 0.3356 0.9217
O ×4 at 0.9243 0.5610 0.9258
O ×4 at 0.7600 0.6137 0.9195
O ×4 at 0.8461 0.6780 0.7433
O ×4 at 0.7394 0.4267 0.7458
O ×4 at 0.9167 0.3915 0.7493
Volume 239.3 Å³ per formula unit, formation energy -1271 kcal/mol

Na7TaSi6Ge3O24
Space group P1 (No. 1), 123 atoms in the conventional cell
Cell: a = 8.692 Å, b = 8.693 Å, c = 21.398 Å, α = 89.80 °, β = 89.93 °, γ = 60.09 °
Na: neighbours 6 to 8 O at 2.25–3.03 Å
Ta: neighbours 6 O at 1.88–2.03 Å
Si: neighbours 4 O at 1.58–1.66 Å
Ge: neighbours 6 O at 1.82–1.96 Å
O: neighbours 1 Si at 1.58–1.66 Å, 0 to 1 Ge at 1.82–1.96 Å, 1 to 3 Na at 2.25–3.03 Å, 0 to 1 Ta at 1.88–2.03 Å
Volume 467.2 Å³ per formula unit, formation energy -2502 kcal/mol

Na5Ta3Si6GeO24
Space group P1 (No. 1), 117 atoms in the conventional cell
Cell: a = 8.779 Å, b = 8.801 Å, c = 21.859 Å, α = 89.38 °, β = 89.75 °, γ = 60.15 °
Na: neighbours 6 to 8 O at 2.27–2.98 Å
Ta: neighbours 6 O at 1.88–2.05 Å
Si: neighbours 4 O at 1.59–1.66 Å
Ge: neighbours 6 O at 1.81–1.96 Å
O: neighbours 1 Si at 1.59–1.66 Å, 0 to 1 Ge at 1.81–1.96 Å, 0 to 3 Na at 2.27–2.98 Å, 0 to 1 Ta at 1.88–2.05 Å
Volume 488.3 Å³ per formula unit, formation energy -2593 kcal/mol

Na4ZrSi3GeO12
Space group P3 (No. 143), 126 atoms in the conventional cell
Cell: a = 8.905 Å, c = 21.592 Å
Na ×3 at 0.3073 0.3327 0.2446
Na ×3 at 0.3007 0.9644 0.7632
Na ×3 at 0.9684 0.6686 0.5870
Na ×3 at 0.9587 0.2896 0.0794
Na ×3 at 0.6280 0.9983 0.9181
Na ×3 at 0.6303 0.6291 0.4119
Na ×1 at 0.6667 0.3333 0.4992
Na ×1 at 0.6667 0.3333 0.9983
Na ×1 at 0.3333 0.6667 0.8390
Na ×1 at 0.3333 0.6667 0.3256
Na ×1 at 0.0000 0.0000 0.1641
Na ×1 at 0.0000 0.0000 0.6737
Zr ×1 at 0.6667 0.3333 0.3478
Zr ×1 at 0.6667 0.3333 0.6516
Zr ×1 at 0.6667 0.3333 0.1427
Zr ×1 at 0.3333 0.6667 0.6935
Zr ×1 at 0.3333 0.6667 0.4750
Zr ×1 at 0.0000 0.0000 0.5209
Si ×3 at 0.9753 0.3339 0.2453
Si ×3 at 0.9537 0.6303 0.7600
Si ×3 at 0.6276 0.6644 0.5846
Si ×3 at 0.6202 0.9451 0.0785
Si ×3 at 0.2881 0.0002 0.9199
Si ×3 at 0.2876 0.2866 0.4108
Ge ×1 at 0.6667 0.3333 0.8599
Ge ×1 at 0.3333 0.6667 0.1819
Ge ×1 at 0.3333 0.6667 0.9766
Ge ×1 at 0.0000 0.0000 0.0216
Ge ×1 at 0.0000 0.0000 0.3080
Ge ×1 at 0.0000 0.0000 0.8191
O ×3 at 0.8848 0.3664 0.3049
O ×3 at 0.8580 0.4983 0.8174
O ×3 at 0.4518 0.2996 0.6963
O ×3 at 0.4477 0.1550 0.1870
O ×3 at 0.5307 0.6766 0.6461
O ×3 at 0.5292 0.8297 0.1398
O ×3 at 0.1456 0.6503 0.0177
O ×3 at 0.1318 0.4793 0.5223
O ×3 at 0.1986 0.0335 0.9801
O ×3 at 0.2018 0.1884 0.4749
O ×3 at 0.8195 0.9963 0.3508
O ×3 at 0.8013 0.8392 0.8610
O ×3 at 0.6921 0.1708 0.4114
O ×3 at 0.6937 0.5186 0.9156
O ×3 at 0.6409 0.4914 0.5851
O ×3 at 0.6384 0.1365 0.0807
O ×3 at 0.3454 0.4917 0.7583
O ×3 at 0.3531 0.8412 0.2383
O ×3 at 0.3140 0.8297 0.9214
O ×3 at 0.3041 0.4757 0.4090
O ×3 at 0.0311 0.8467 0.0775
O ×3 at 0.0181 0.1836 0.5864
O ×3 at 0.9999 0.1663 0.2512
O ×3 at 0.9655 0.8181 0.7641
Volume 247.1 Å³ per formula unit, formation energy -1359 kcal/mol